# Mixtures of solids and their lowest-energy products at 0 K (calculated)

GeCl4 + 2 Eu → Ge + 2 EuCl2   -11.44 ± 0.14 eV
15 Al2Te3 + 15 U → 16 Al + 2 Al7Te10 + 5 U3Te5   -21.60 ± 1.5 eV
TbF3 + FeF2: no products of lower energy found
LaBr3 + In: no products of lower energy found
LuF3 + Hf: no products of lower energy found
PrF3 + ZnF2: no products of lower energy found
WF6 + 3 Cd → W + 3 CdF2   -3.34 ± 0.2 eV
10 B2O3 + 20 Tb → 4 TbB4 + 7 Tb2O3 + Tb2B4O9   -61.54 ± 0.8 eV

---

GeCl4 + SrCl2: no products of lower energy found
AgCl + Pt: no products of lower energy found
CeN + PrN: no products of lower energy found
2 EuF2 + XeF2 → Xe + 2 EuF3   -655 ± 17 kJ/mol
KBr + BiBr3: no products of lower energy found
TiI4 + InI3: no products of lower energy found
BCl3 + PmCl3: no products of lower energy found
BaBr2 + In: no products of lower energy found
EuBr3 + 3 Na → Eu + 3 NaBr   -331 ± 13 kJ/mol
GaBr3 + Nd → Ga + NdBr3   -468 ± 10 kJ/mol

---

# Crystal structures of GeC4NCl3 (±6 kJ/mol)

A) Pc, 179.2 Å³ per formula unit, energy above the lowest 298.7 kJ/mol; a = 7.020 Å, b = 10.921 Å, c = 11.653 Å, β = 126.6 °
   Ge: 1 C at 1.90 Å, 3 Cl at 2.10 Å
   C: 2 to 3 C at 1.47–1.72 Å, 0 to 1 N at 1.45–1.53 Å, 0 to 1 Ge at 1.90 Å
   N: 3 C at 1.45–1.53 Å
   Cl: 1 Ge at 2.10 Å
B) P1, 203.3 Å³ per formula unit, energy above the lowest 0.0 kJ/mol; a = 7.628 Å, b = 8.539 Å, c = 12.777 Å, α = 90.4 °, β = 100.6 °, γ = 96.1 °
   Ge: 1 C at 2.07–2.11 Å, 2 Cl at 2.24–2.32 Å
   C: 0 to 1 N at 1.18–1.33 Å, 0 to 2 C at 1.34–1.40 Å, 0 to 1 Ge at 2.07–2.11 Å, 0 to 1 Cl at 1.64 Å
   N: 2 C at 1.18–1.33 Å
   Cl: 0 to 1 C at 1.64 Å, 0 to 1 Ge at 2.24–2.32 Å
C) P1, 185.3 Å³ per formula unit, energy above the lowest 354.3 kJ/mol; a = 7.112 Å, b = 9.338 Å, c = 11.162 Å, α = 89.6 °, β = 89.9 °, γ = 90.0 °
   Ge: 1 C at 1.91 Å, 3 Cl at 2.10 Å
   C: 1 N at 1.44–1.66 Å, 2 to 3 C at 1.42–1.63 Å, 0 to 1 Ge at 1.91 Å
   N: 4 C at 1.44–1.66 Å
   Cl: 1 Ge at 2.10 Å

---

# Mixtures of solids and their lowest-energy products at 0 K

GeCl4 + CCl3: no products of lower energy found

Tb2Te3 + Cr2Te3: no products of lower energy found

SrO + Zn: no products of lower energy found

TlCl + BCl3: no products of lower energy found

Al2O3 + PtO2: no products of lower energy found

2 BeSe + 3 Mn → Be2Mn + 2 MnSe
Formation energies (kcal/mol): BeSe -48.6; Mn 0.0; Be2Mn -16.1; MnSe -44.2.
ΔE = 1×(-16.1) + 2×(-44.2) − 2×(-48.6) − 3×(0.0) ≈ -7 ± 6 kcal/mol

Ce2Te3 + K2Te: no products of lower energy found

ErI3 + 3 Cs → Er + 3 CsI
Formation energies (kcal/mol): ErI3 -138.9; Cs 0.0; Er 0.0; CsI -83.2.
ΔE = 1×(0.0) + 3×(-83.2) − 1×(-138.9) − 3×(0.0) ≈ -111 ± 3 kcal/mol

Yb2S3 + Be → BeS + 2 YbS
Formation energies (kcal/mol): Yb2S3 -236; Be 0; BeS -62; YbS -110.
ΔE = 1×(-62) + 2×(-110) − 1×(-236) − 1×(0) = -46 ± 5 kcal/mol

9 Cs2Te + 9 PdTe → 2 Cs5Te3 + 8 CsTe + Pd9Te4
Formation energies (kcal/mol): Cs2Te -84.7; PdTe -17.9; Cs5Te3 -222.3; CsTe -50.2; Pd9Te4 -111.4.
ΔE = 2×(-222.3) + 8×(-50.2) + 1×(-111.4) − 9×(-84.7) − 9×(-17.9) ≈ -34 ± 30 kcal/mol

---

# Median bond lengths in relaxed crystals

| bond | neighbours | average length, median (Å) | average length, middle 80% (Å) | crystals | example |
| --- | --- | --- | --- | --- | --- |
| Ge(II)–Cl | 3 | 2.36 | 2.30–2.37 | 5 | KGeCl3 |

---

# Mixtures of solids and their lowest-energy products at 0 K

GeCl4 + YbCl3: no products of lower energy found
5 MnO2 + 8 Rb = Rb2Mn3O4 + 2 Rb3MnO3   −1206 ± 40 kJ/mol
DyI3 + Cr: no products of lower energy found
SmN + Ce: no products of lower energy found

---

GeCl4 + CoCl2: no products of lower energy found
LaBr3 + TlBr3: no products of lower energy found
BeO + NiO: no products of lower energy found

---

# Crystal structures of GeNCl3 (±7 meV/atom)

A) P1, 139.8 Å³ per formula unit, relative energy 0 meV/atom; a = 6.523 Å, b = 9.162 Å, c = 10.424 Å, α = 64.4 °, β = 89.8 °, γ = 84.9 °
   Ge: 3 to 4 Cl at 2.10–2.60 Å
   N: 1 N at 1.10 Å
   Cl: 1 to 2 Ge at 2.10–2.60 Å
B) R3m, 127.1 Å³ per formula unit, relative energy 781 meV/atom; a = 10.496 Å, c = 3.998 Å
   Ge: 2 N at 2.00 Å, 3 Cl at 2.13 Å
   N: 2 Ge at 2.00 Å
   Cl: 1 Ge at 2.13 Å

---

# Relaxed crystal structures (±0.05 eV/atom)

### MnCoGe
Space group Pnma (No. 62), 12 atoms in the conventional cell
Cell: a = 5.940 Å, b = 3.810 Å, c = 7.014 Å
Mn ×4 at 0.4773 0.2500 0.3099
Co ×4 at 0.8408 0.2500 0.5599
Ge ×4 at 0.2319 0.2500 0.6197
Volume 39.7 Å³ per formula unit, formation energy -0.272 eV/atom

---

### Na2LaNbSiP2O12
Space group Cc (No. 9), 228 atoms in the conventional cell
Cell: a = 15.672 Å, b = 9.289 Å, c = 22.053 Å, β = 90.14 °
Na ×4 at 0.8090 0.8462 0.7725
Na ×4 at 0.6666 0.3065 0.4090
Na ×4 at 0.3532 0.3509 0.0867
Na ×4 at 0.8923 0.9199 0.4896
Na ×4 at 0.2180 0.9539 0.1510
Na ×4 at 0.6955 0.2515 0.7981
La ×4 at 0.5016 0.4509 0.6578
La ×4 at 0.3539 0.9702 0.3004
La ×4 at 0.6692 0.0180 0.9656
Nb ×4 at 0.0082 0.9926 0.3542
Nb ×4 at 0.3457 0.0000 0.0215
Nb ×4 at 0.6634 0.9897 0.6827
Si ×4 at 0.6385 0.6827 0.7531
Si ×4 at 0.3569 0.7156 0.4208
Si ×4 at 0.8019 0.1845 0.0887
P ×4 at 0.8504 0.1371 0.7460
P ×4 at 0.5200 0.2106 0.7644
P ×4 at 0.1940 0.1078 0.4113
P ×4 at 0.4665 0.1747 0.4201
P ×4 at 0.5183 0.1534 0.0799
P ×4 at 0.6838 0.7271 0.0755
O ×4 at 0.3905 0.6107 0.6855
O ×4 at 0.4394 0.2446 0.7274
O ×4 at 0.5917 0.6128 0.6971
O ×4 at 0.5861 0.3575 0.3160
O ×4 at 0.5511 0.6405 0.2913
O ×4 at 0.9063 0.9411 0.2961
O ×4 at 0.2324 0.0493 0.3539
O ×4 at 0.3060 0.7703 0.3628
O ×4 at 0.4068 0.1217 0.3730
O ×4 at 0.4219 0.8500 0.9834
O ×4 at 0.3789 0.1426 0.9648
O ×4 at 0.2437 0.9452 0.9680
O ×4 at 0.5647 0.1283 0.0219
O ×4 at 0.6502 0.7805 0.0159
O ×4 at 0.7534 0.1328 0.0303
O ×4 at 0.7449 0.8622 0.6500
O ×4 at 0.7037 0.1443 0.6194
O ×4 at 0.5716 0.9232 0.6329
O ×4 at 0.8928 0.8939 0.5916
O ×4 at 0.1265 0.8791 0.6075
O ×4 at 0.4977 0.6927 0.5929
O ×4 at 0.1025 0.0381 0.4137
O ×4 at 0.4440 0.6341 0.3938
O ×4 at 0.4709 0.3448 0.4126
O ×4 at 0.2371 0.8621 0.2503
O ×4 at 0.5035 0.8980 0.3128
O ×4 at 0.3344 0.2062 0.2592
O ×4 at 0.4340 0.0619 0.0783
O ×4 at 0.2712 0.1474 0.0656
O ×4 at 0.3108 0.8606 0.0844
O ×4 at 0.5564 0.8788 0.9181
O ×4 at 0.8078 0.8987 0.9611
O ×4 at 0.6866 0.2306 0.9063
O ×4 at 0.7604 0.0626 0.7459
O ×4 at 0.5940 0.1637 0.7213
O ×4 at 0.6371 0.8637 0.7461
Volume 267.5 Å³ per formula unit, formation energy -2.829 eV/atom

---

### ZrMoAg
Space group F-43m (No. 216), 12 atoms in the conventional cell
Cell: a = 6.314 Å
Zr ×4 at 0.5000 0.5000 0.5000
Ag ×4 at 0.7500 0.7500 0.7500
Mo ×4 at 0.0000 0.0000 0.0000
Volume 62.9 Å³ per formula unit, formation energy 1.037 eV/atom
Same arrangement of atoms: VNiGa, CrRhGe, VCoTe, LiCdP

---

### NaSrBO3
Space group P2_1/c (No. 14), 24 atoms in the conventional cell
Cell: a = 5.301 Å, b = 9.191 Å, c = 6.022 Å, β = 100.67 °
Na ×4 at 0.7431 0.7590 0.4637
Sr ×4 at 0.2463 0.5859 0.7153
B ×4 at 0.7531 0.0807 0.2618
O ×4 at 0.2730 0.0609 0.8137
O ×4 at 0.9615 0.3419 0.7186
O ×4 at 0.4281 0.8552 0.6331
Volume 72.1 Å³ per formula unit, formation energy -2.866 eV/atom

---

# Crystal structures of CoGe2O6 (±1.4 kcal/mol)

A) P2_1/c, 104.6 Å³ per formula unit, relative energy 0.0 kcal/mol; a = 9.494 Å, b = 8.508 Å, c = 5.245 Å, β = 99.0 °
   Co: 6 O at 1.78–1.98 Å
   Ge: 4 to 5 O at 1.72–2.00 Å
   O: 1 to 2 Ge at 1.72–2.00 Å, 0 to 2 Co at 1.78–1.98 Å

B) P-1, 103.3 Å³ per formula unit, relative energy 0.7 kcal/mol; a = 5.401 Å, b = 6.345 Å, c = 6.540 Å, α = 82.1 °, β = 73.8 °, γ = 74.2 °
   Co: 6 O at 1.79–1.96 Å
   Ge: 4 O at 1.71–1.80 Å
   O: 1 to 2 Ge at 1.71–1.80 Å, 0 to 2 Co at 1.79–1.96 Å